Na–Se compounds (computed, machine-learned potential, ±3 kJ/mol per atom of the compound)

| compound | Se per Na | formation energy per Na (kJ/mol) | formation energy per Se (kJ/mol) |
| --- | --- | --- | --- |
| Na2Se | 0.50 | -184 | -367 |
| NaSe | 1.00 | -194 | -194 |
| NaSe2 | 2.00 | -198 | -99 |

Na2Se + Se → 2 NaSe: -20 ± 15 kJ/mol, or -20 per Se
NaSe + Se -> NaSe2: -5 ± 11 kJ/mol, or -5 per Se